Relaxed crystal structures (calculated, ±0.05 eV per atom)

CaMg6NbO8
Space group P4/mmm (No. 123), 16 atoms in the conventional cell
Cell: a = 4.364 Å, c = 8.748 Å
Ca ×1 at 0.5000 0.5000 0.0000; neighbours 6 O at 2.18 Å
Mg ×1 at 0.0000 0.0000 0.0000; neighbours 6 O at 2.18–2.20 Å
Mg ×1 at 0.0000 0.0000 0.5000; neighbours 6 O at 2.17 Å
Mg ×4 at 0.0000 0.5000 0.7485; neighbours 6 O at 2.17–2.20 Å
Nb ×1 at 0.5000 0.5000 0.5000; neighbours 6 O at 2.18 Å
O ×2 at 0.5000 0.5000 0.7493; neighbours 1 Nb at 2.18 Å, 4 Mg at 2.18 Å, 1 Ca at 2.19 Å
O ×2 at 0.0000 0.0000 0.7482; neighbours 6 Mg at 2.17–2.20 Å
O ×2 at 0.0000 0.5000 0.0000; neighbours 2 Ca at 2.18 Å, 4 Mg at 2.18–2.20 Å
O ×2 at 0.0000 0.5000 0.5000; neighbours 4 Mg at 2.17 Å, 2 Nb at 2.18 Å
Volume 166.6 Å³ per formula unit, formation energy -43.78 eV per formula unit
Same arrangement of atoms: CaMg6CrO8, SrMg6ZnO8, Mg6ZnNbO8, Mg6MnFeO8

---

Mg3Ho
Space group P6_3/mmc (No. 194), 8 atoms in the conventional cell
Cell: a = 6.614 Å, c = 5.165 Å
Ho ×2 at 0.3333 0.6667 0.7500; neighbours 12 Mg at 3.23–3.31 Å, 6 Ho at 4.61 Å
Mg ×6 at 0.3268 0.1634 0.7500; neighbours 8 Mg at 3.19–3.37 Å, 4 Ho at 3.23–3.31 Å
Volume 97.9 Å³ per formula unit, formation energy -0.33 eV per formula unit
Same arrangement of atoms: Mg3Tm, MnRu3, PmPu3, MnCo3

---

LiIO3
Space group P1 (No. 1), 40 atoms in the conventional cell
Cell: a = 6.640 Å, b = 9.144 Å, c = 9.478 Å, α = 94.35 °, β = 92.69 °, γ = 90.31 °
Li ×1 at 0.5100 0.5403 0.5399; neighbours 4 O at 1.91–1.98 Å
Li ×1 at 0.9899 0.9960 0.9838; neighbours 4 O at 1.96–2.21 Å
Li ×1 at 0.1901 0.7083 0.3039; neighbours 4 O at 1.85–2.08 Å
Li ×1 at 0.0171 0.5382 0.4937; neighbours 4 O at 1.99–2.14 Å
Li ×1 at 0.2306 0.2566 0.7462; neighbours 6 O at 2.13–2.18 Å
Li ×1 at 0.8252 0.1902 0.2080; neighbours 5 O at 1.96–2.17 Å
Li ×1 at 0.7944 0.7171 0.7418; neighbours 4 O at 2.00–2.21 Å
Li ×1 at 0.5262 0.9517 0.0226; neighbours 4 O at 1.89–2.03 Å
I ×1 at 0.2418 0.0525 0.3082; neighbours 3 O at 1.78–1.82 Å
I ×1 at 0.2201 0.5641 0.8099; neighbours 3 O at 1.80–1.82 Å
I ×1 at 0.2849 0.9487 0.7054; neighbours 3 O at 1.80 Å
I ×1 at 0.3091 0.4195 0.2186; neighbours 3 O at 1.79–1.83 Å
I ×1 at 0.6643 0.2900 0.9372; neighbours 3 O at 1.79–1.83 Å
I ×1 at 0.7492 0.8375 0.4292; neighbours 3 O at 1.79–1.82 Å
I ×1 at 0.7971 0.2455 0.5547; neighbours 3 O at 1.79–1.81 Å
I ×1 at 0.8010 0.6638 0.0451; neighbours 3 O at 1.79–1.82 Å
O ×1 at 0.1134 0.0553 0.8134; neighbours 1 I at 1.81 Å, 2 Li at 1.96–2.15 Å
O ×1 at 0.7330 0.1103 0.9954; neighbours 1 I at 1.83 Å, 3 Li at 2.01–2.15 Å
O ×1 at 0.6553 0.5796 0.8940; neighbours 1 I at 1.81 Å, 1 Li at 2.21 Å
O ×1 at 0.6922 0.1699 0.3856; neighbours 1 I at 1.80 Å, 1 Li at 1.96 Å
O ×1 at 0.3950 0.2950 0.9454; neighbours 1 I at 1.79 Å, 1 Li at 2.14 Å
O ×1 at 0.2969 0.5242 0.3900; neighbours 1 I at 1.83 Å, 3 Li at 1.95–2.14 Å
O ×1 at 0.9194 0.6944 0.3669; neighbours 1 I at 1.82 Å, 2 Li at 1.93–2.02 Å
O ×1 at 0.3891 0.0709 0.1578; neighbours 1 I at 1.78 Å, 1 Li at 1.89 Å
O ×1 at 0.0654 0.2462 0.5425; neighbours 1 I at 1.79 Å, 1 Li at 2.17 Å
O ×1 at 0.9111 0.9536 0.5462; neighbours 1 I at 1.79 Å
O ×1 at 0.6216 0.7850 0.1268; neighbours 1 I at 1.79 Å, 1 Li at 1.97 Å
O ×1 at 0.9353 0.7868 0.9391; neighbours 1 I at 1.82 Å, 2 Li at 1.96–2.10 Å
O ×1 at 0.4469 0.1009 0.6719; neighbours 1 I at 1.81 Å, 1 Li at 2.13 Å
O ×1 at 0.3246 0.8793 0.3692; neighbours 1 I at 1.81 Å, 1 Li at 1.85 Å
O ×1 at 0.6285 0.7406 0.5633; neighbours 1 I at 1.82 Å, 2 Li at 1.98–2.00 Å
O ×1 at 0.4263 0.8579 0.8397; neighbours 1 I at 1.80 Å, 1 Li at 1.96 Å
O ×1 at 0.0398 0.4220 0.8363; neighbours 1 I at 1.80 Å, 1 Li at 2.13 Å
O ×1 at 0.0774 0.6601 0.6769; neighbours 1 I at 1.82 Å, 2 Li at 2.01–2.06 Å
O ×1 at 0.7284 0.3844 0.1072; neighbours 1 I at 1.80 Å, 1 Li at 2.17 Å
O ×1 at 0.0036 0.9969 0.2172; neighbours 1 I at 1.82 Å, 2 Li at 2.14–2.21 Å
O ×1 at 0.0940 0.3031 0.2274; neighbours 1 I at 1.79 Å, 1 Li at 2.05 Å
O ×1 at 0.3751 0.4572 0.6907; neighbours 1 I at 1.80 Å, 2 Li at 1.92–2.18 Å
O ×1 at 0.7588 0.4373 0.5268; neighbours 1 I at 1.81 Å, 2 Li at 1.91–1.99 Å
O ×1 at 0.2178 0.5692 0.1220; neighbours 1 I at 1.80 Å, 1 Li at 2.08 Å
Volume 71.6 Å³ per formula unit, formation energy -4.97 eV per formula unit

---

TbH9C5N2O8
Space group C2 (No. 5), 50 atoms in the conventional cell
Cell: a = 11.335 Å, b = 7.036 Å, c = 6.524 Å, β = 109.01 °
Tb ×2 at 0.0000 0.5130 0.0000; neighbours 8 O at 2.32–2.42 Å
H ×4 at 0.2803 0.4392 0.4006; neighbours 1 N at 1.02 Å
H ×4 at 0.8751 0.1346 0.5256; neighbours 1 N at 1.01 Å
H ×4 at 0.9853 0.9724 0.8165; neighbours 1 C at 1.09 Å
H ×4 at 0.3085 0.6431 0.1061; neighbours 1 C at 1.10 Å
H ×2 at 0.0000 0.5944 0.5000; neighbours 1 C at 1.09 Å
C ×4 at 0.9092 0.8961 0.6980; neighbours 1 H at 1.09 Å, 1 O at 1.25 Å, 1 N at 1.31 Å
C ×4 at 0.2584 0.7162 0.9537; neighbours 1 H at 1.10 Å, 2 O at 1.24–1.26 Å
C ×2 at 0.0000 0.4395 0.5000; neighbours 1 H at 1.09 Å, 2 O at 1.26 Å
N ×4 at 0.3485 0.4976 0.5277; neighbours 2 H at 1.01 Å, 1 C at 1.31 Å
O ×4 at 0.8850 0.7277 0.7280; neighbours 1 C at 1.25 Å, 1 Tb at 2.37 Å
O ×4 at 0.8218 0.3265 0.8776; neighbours 1 C at 1.26 Å, 1 Tb at 2.32 Å
O ×4 at 0.9966 0.3553 0.6686; neighbours 1 C at 1.26 Å, 1 Tb at 2.42 Å
O ×4 at 0.8551 0.6851 0.1327; neighbours 1 C at 1.24 Å, 1 Tb at 2.42 Å
Volume 245.9 Å³ per formula unit, formation energy -27.17 eV per formula unit

---

Li4FeS3
Space group Pbca (No. 61), 64 atoms in the conventional cell
Cell: a = 8.464 Å, b = 12.555 Å, c = 11.388 Å
Li ×8 at 0.0483 0.0089 0.6236; neighbours 4 S at 2.38–2.66 Å
Li ×8 at 0.0623 0.7124 0.8049; neighbours 4 S at 2.39–2.50 Å
Li ×8 at 0.2096 0.3562 0.6773; neighbours 4 S at 2.46–2.55 Å
Li ×8 at 0.1707 0.8190 0.0033; neighbours 3 S at 2.37–2.46 Å
Fe ×8 at 0.1924 0.0592 0.8560; neighbours 3 S at 2.24–2.27 Å
S ×8 at 0.0739 0.9017 0.8241; neighbours 1 Fe at 2.25 Å, 5 Li at 2.39–2.66 Å
S ×8 at 0.2108 0.1582 0.6901; neighbours 1 Fe at 2.27 Å, 5 Li at 2.37–2.49 Å
S ×8 at 0.1429 0.8755 0.4925; neighbours 1 Fe at 2.24 Å, 5 Li at 2.38–2.54 Å
Volume 151.3 Å³ per formula unit, formation energy -9.30 eV per formula unit

---

NaBaB9O15
Space group R3c (No. 161), 156 atoms in the conventional cell
Cell: a = 11.045 Å, c = 17.380 Å
Ba ×6 at 0.6667 0.3333 0.8339; neighbours 12 O at 2.81–3.55 Å
Na ×6 at 0.6667 0.3333 0.0532; neighbours 6 O at 2.28–2.45 Å
B ×18 at 0.8922 0.6632 0.9464; neighbours 4 O at 1.46 Å
B ×18 at 0.4529 0.3962 0.6730; neighbours 3 O at 1.35–1.39 Å
B ×18 at 0.0533 0.5989 0.8881; neighbours 3 O at 1.35–1.39 Å
O ×18 at 0.9024 0.4624 0.7353; neighbours 2 B at 1.35–1.47 Å, 1 Ba at 2.83 Å
O ×18 at 0.6755 0.5924 0.8319; neighbours 2 B at 1.36–1.47 Å, 1 Ba at 2.81 Å
O ×18 at 0.4397 0.5415 0.8266; neighbours 2 B at 1.36–1.47 Å, 1 Na at 2.45 Å, 1 Ba at 3.55 Å
O ×18 at 0.9223 0.5788 0.8933; neighbours 2 B at 1.35–1.46 Å, 1 Ba at 2.96 Å
O ×18 at 0.4818 0.3291 0.6145; neighbours 2 B at 1.39 Å, 1 Na at 2.28 Å
Volume 306.0 Å³ per formula unit, formation energy -73.42 eV per formula unit

---

SrNdScO4
Space group P2_1 (No. 4), 14 atoms in the conventional cell
Cell: a = 5.751 Å, b = 5.708 Å, c = 6.748 Å, β = 113.70 °
Sr ×2 at 0.0974 0.4900 0.2093; neighbours 9 O at 2.39–3.28 Å
Nd ×2 at 0.4442 0.5109 0.7891; neighbours 6 O at 2.31–2.59 Å
Sc ×2 at 0.7581 0.5031 0.4998; neighbours 6 O at 2.06–2.21 Å
O ×2 at 0.1376 0.0591 0.1683; neighbours 1 Sc at 2.10 Å, 1 Nd at 2.32 Å, 3 Sr at 2.39–3.28 Å
O ×2 at 0.4037 0.9114 0.8484; neighbours 1 Sc at 2.21 Å, 2 Nd at 2.31–2.35 Å, 2 Sr at 2.78–3.08 Å
O ×2 at 0.0752 0.3003 0.5592; neighbours 2 Sc at 2.06 Å, 1 Nd at 2.39 Å, 2 Sr at 2.65–2.79 Å
O ×2 at 0.4535 0.7253 0.4636; neighbours 2 Sc at 2.07–2.10 Å, 2 Sr at 2.47–3.04 Å, 2 Nd at 2.53–2.59 Å
Volume 101.4 Å³ per formula unit, formation energy -25.46 eV per formula unit

---

NaCuIn10S16
Space group P-4m2 (No. 115), 28 atoms in the conventional cell
Cell: a = 7.574 Å, c = 10.827 Å
Na ×1 at 0.5000 0.5000 0.0000; neighbours 4 S at 2.56 Å
In ×4 at 0.0000 0.7437 0.1403; neighbours 6 S at 2.54–2.75 Å
In ×4 at 0.5000 0.2323 0.6235; neighbours 6 S at 2.53–2.68 Å
In ×2 at 0.0000 0.5000 0.7486; neighbours 4 S at 2.49 Å
Cu ×1 at 0.0000 0.0000 0.5000; neighbours 4 S at 2.33 Å
S ×4 at 0.0000 0.2347 0.8863; neighbours 4 In at 2.50–2.75 Å
S ×4 at 0.5000 0.7307 0.3832; neighbours 4 In at 2.49–2.68 Å
S ×4 at 0.0000 0.2526 0.3775; neighbours 1 Cu at 2.33 Å, 3 In at 2.57 Å
S ×4 at 0.5000 0.7699 0.8573; neighbours 3 In at 2.53 Å, 1 Na at 2.56 Å
Volume 621.0 Å³ per formula unit, formation energy -21.79 eV per formula unit